Relaxed crystal structures (calculated, ±0.03 eV/atom)

### PbTcO3
Space group Fd-3m (No. 227), 80 atoms in the conventional cell, origin choice 2
Cell: a = 10.289 Å
Tc ×16 at 0.5000 0.0000 0.5000; neighbours 6 O at 1.96 Å
Pb ×16 at 0.5000 0.5000 0.5000; neighbours 6 O at 2.59 Å
O ×48 at 0.8750 0.8750 0.0711; neighbours 2 Tc at 1.96 Å, 2 Pb at 2.59 Å
Volume 68.1 Å³ per formula unit, formation energy -1.323 eV/atom

### PbTeO3
Space group P4_1 (No. 76), 20 atoms in the conventional cell
Cell: a = 5.289 Å, c = 11.834 Å
Te ×4 at 0.7523 0.7537 0.4887; neighbours 3 O at 1.87–1.88 Å
Pb ×4 at 0.2499 0.7468 0.2507; neighbours 6 O at 2.23–2.69 Å
O ×4 at 0.8938 0.5172 0.5880; neighbours 1 Te at 1.87 Å, 2 Pb at 2.50–2.58 Å
O ×4 at 0.0225 0.6250 0.8465; neighbours 1 Te at 1.87 Å, 2 Pb at 2.43–2.69 Å
O ×4 at 0.6141 0.5646 0.2013; neighbours 1 Te at 1.88 Å, 2 Pb at 2.23–2.66 Å
Volume 82.8 Å³ per formula unit, formation energy -1.201 eV/atom

### Pb5TeO8
Space group P2_1/c (No. 14), 56 atoms in the conventional cell
Cell: a = 7.407 Å, b = 11.949 Å, c = 12.860 Å, β = 124.08 °
Te ×4 at 0.4242 0.6107 0.2803; neighbours 6 O at 1.89–1.97 Å
Pb ×4 at 0.7166 0.6087 0.5980; neighbours 5 O at 2.23–2.79 Å
Pb ×4 at 0.3242 0.6208 0.9577; neighbours 5 O at 2.27–2.72 Å
Pb ×4 at 0.2292 0.6188 0.6217; neighbours 4 O at 2.20–2.57 Å
Pb ×4 at 0.7866 0.6581 0.9207; neighbours 4 O at 2.22–2.64 Å
Pb ×4 at 0.0871 0.3706 0.7560; neighbours 5 O at 2.19–2.73 Å
O ×4 at 0.4388 0.7660 0.3251; neighbours 1 Te at 1.93 Å, 3 Pb at 2.33–2.66 Å
O ×4 at 0.3435 0.5738 0.3982; neighbours 1 Te at 1.97 Å, 3 Pb at 2.23–2.73 Å
O ×4 at 0.4289 0.4508 0.2514; neighbours 1 Te at 1.95 Å, 3 Pb at 2.27–2.79 Å
O ×4 at 0.6726 0.5756 0.0285; neighbours 4 Pb at 2.22–2.40 Å
O ×4 at 0.0811 0.5492 0.7152; neighbours 4 Pb at 2.19–2.72 Å
O ×4 at 0.7262 0.5854 0.4220; neighbours 1 Te at 1.96 Å, 2 Pb at 2.32–2.57 Å
O ×4 at 0.5218 0.6478 0.1770; neighbours 1 Te at 1.89 Å, 2 Pb at 2.36–2.53 Å
O ×4 at 0.1249 0.6162 0.1505; neighbours 1 Te at 1.89 Å, 2 Pb at 2.46–2.64 Å
Volume 235.7 Å³ per formula unit, formation energy -1.197 eV/atom